## Reaction energies between solids at 0 K (calculated, from a machine-learned potential)

MgCl2 + ZnSe → MgSe + ZnCl2   26 ± 3 kcal/mol
Na2S + ZnCl2 → 2 NaCl + ZnS   −56 ± 3 kcal/mol
2 NaCl + Cs2Se → Na2Se + 2 CsCl   −13 ± 5 kcal/mol
Ga2O3 + Gd2S3 → Ga2S3 + Gd2O3   −1 ± 5 kcal/mol
3 BaCl2 + 2 LaBr3 → 3 BaBr2 + 2 LaCl3   −7 ± 3 kcal/mol
GaN + YI3 → GaI3 + YN   40 ± 5 kcal/mol
3 Rb2Se + Ga2O3 → 3 Rb2O + Ga2Se3   204 ± 10 kcal/mol
3 KF + ScN → K3N + ScF3   155 ± 6 kcal/mol


3 Li2O + 2 LaI3 ⟶ 6 LiI + La2O3
Formation energies (kJ/mol): Li2O -601; LaI3 -673; LiI -272; La2O3 -1792.
ΔE = 6×(-272) + 1×(-1792) − 3×(-601) − 2×(-673) = -275 ± 30 kJ/mol

2 Lu2Se3 + 3 ZrO2 ⟶ 2 Lu2O3 + 3 ZrSe2
Formation energies (kJ/mol): Lu2Se3 -1022.5; ZrO2 -1099.8; Lu2O3 -1917.4; ZrSe2 -440.3.
ΔE = 2×(-1917.4) + 3×(-440.3) − 2×(-1022.5) − 3×(-1099.8) ≈ 189 ± 60 kJ/mol

GaF3 + LuN ⟶ GaN + LuF3
Formation energies (kJ/mol): GaF3 -1135; LuN -387; GaN -132; LuF3 -1683.
ΔE = 1×(-132) + 1×(-1683) − 1×(-1135) − 1×(-387) = -293 ± 20 kJ/mol


2 Ag2O + ZrSe2 → 2 Ag2Se + ZrO2
Formation energies (kcal/mol): Ag2O -8.3; ZrSe2 -105.2; Ag2Se -9.9; ZrO2 -262.9.
ΔE = 2×(-9.9) + 1×(-262.9) − 2×(-8.3) − 1×(-105.2) ≈ -161 ± 6 kcal/mol

2 ZnO + ZrSe2 → 2 ZnSe + ZrO2
Formation energies (kcal/mol): ZnO -84.21; ZrSe2 -105.23; ZnSe -42.57; ZrO2 -262.86.
ΔE = 2×(-42.57) + 1×(-262.86) − 2×(-84.21) − 1×(-105.23) ≈ -74 ± 5 kcal/mol

ScI3 + NdN → ScN + NdI3
Formation energies (kcal/mol): ScI3 -120; NdN -73; ScN -99; NdI3 -142.
ΔE = 1×(-99) + 1×(-142) − 1×(-120) − 1×(-73) = -48 ± 5 kcal/mol

3 Ag2Te + 2 NdCl3 → 6 AgCl + Nd2Te3
Formation energies (kcal/mol): Ag2Te -7.9; NdCl3 -248.0; AgCl -30.5; Nd2Te3 -198.7.
ΔE = 6×(-30.5) + 1×(-198.7) − 3×(-7.9) − 2×(-248.0) ≈ 138 ± 12 kcal/mol

ZrO2 + HfCl4 → ZrCl4 + HfO2
Formation energies (kcal/mol): ZrO2 -262.9; HfCl4 -239.8; ZrCl4 -236.2; HfO2 -268.2.
ΔE = 1×(-236.2) + 1×(-268.2) − 1×(-262.9) − 1×(-239.8) ≈ -2 ± 3 kcal/mol

Ag2Te + MgSe → Ag2Se + MgTe
Formation energies (kcal/mol): Ag2Te -7.9; MgSe -70.2; Ag2Se -9.9; MgTe -49.6.
ΔE = 1×(-9.9) + 1×(-49.6) − 1×(-7.9) − 1×(-70.2) ≈ 19 ± 3 kcal/mol

2 Cs2Te + HfI4 → 4 CsI + HfTe2
Formation energies (kcal/mol): Cs2Te -84.7; HfI4 -118.6; CsI -83.2; HfTe2 -68.5.
ΔE = 4×(-83.2) + 1×(-68.5) − 2×(-84.7) − 1×(-118.6) ≈ -113 ± 8 kcal/mol

2 Li3N + 3 BeS → 3 Li2S + Be3N2
Formation energies (kcal/mol): Li3N -40; BeS -62; Li2S -107; Be3N2 -144.
ΔE = 3×(-107) + 1×(-144) − 2×(-40) − 3×(-62) = -199 ± 11 kcal/mol

Sr3N2 + Y2S3 → 3 SrS + 2 YN
Formation energies (kcal/mol): Sr3N2 -68.3; Y2S3 -280.9; SrS -114.6; YN -88.9.
ΔE = 3×(-114.6) + 2×(-88.9) − 1×(-68.3) − 1×(-280.9) ≈ -172 ± 8 kcal/mol

Rb2Se + BaTe → Rb2Te + BaSe
Formation energies (kcal/mol): Rb2Se -86; BaTe -97; Rb2Te -81; BaSe -110.
ΔE = 1×(-81) + 1×(-110) − 1×(-86) − 1×(-97) = -8 ± 3 kcal/mol


6 AgCl + Sc2S3 = 3 Ag2S + 2 ScCl3   -38 ± 9 kcal/mol
2 Ag3N + 3 BeTe = 3 Ag2Te + Be3N2   -242 ± 11 kcal/mol
YBr3 + NdN = YN + NdBr3   -18 ± 5 kcal/mol
Cs2Te + ZnCl2 = 2 CsCl + ZnTe   -55 ± 4 kcal/mol
Li2Se + BaO = Li2O + BaSe   -21 ± 3 kcal/mol
SrI2 + CdF2 = SrF2 + CdI2   -39 ± 1 kcal/mol
2 La2O3 + 3 ZrI4 = 4 LaI3 + 3 ZrO2   -218 ± 10 kcal/mol
YF3 + NdN = YN + NdF3   -8 ± 5 kcal/mol
2 SrTe + ZrF4 = 2 SrF2 + ZrTe2   -15 ± 6 kcal/mol
Na2O + 2 AgI = 2 NaI + Ag2O   -18 ± 3 kcal/mol